# Relaxed crystal structures (calculated, ±5 kJ/mol per atom)

### CsAlH24S2O20
Space group Pa-3 (No. 205), 192 atoms in the conventional cell
Cell: a = 12.257 Å
Cs ×4; neighbours 12 O at 3.31–3.44 Å
Al ×4; neighbours 6 O at 1.88 Å
H ×24; neighbours 1 O at 0.98 Å
H ×24; neighbours 1 O at 0.97 Å
H ×24; neighbours 1 O at 1.00 Å
H ×24; neighbours 1 O at 0.98 Å
S ×8; neighbours 4 O at 1.47 Å
O ×8; neighbours 1 S at 1.48 Å
O ×24; neighbours 1 S at 1.47 Å, 1 Cs at 3.44 Å
O ×24; neighbours 2 H at 0.97 Å, 1 Cs at 3.31 Å
O ×24; neighbours 2 H at 0.98–1.00 Å, 1 Al at 1.88 Å
Volume 460.4 Å³ per formula unit, formation energy -6481 kJ/mol
Same arrangement of atoms: CsGaH24S2O20

### YCrGeO5
Space group Pbam (No. 55), 32 atoms in the conventional cell
Cell: a = 7.319 Å, b = 8.386 Å, c = 5.667 Å
Y ×4; neighbours 8 O at 2.28–2.49 Å
Cr ×4; neighbours 6 O at 1.95–1.98 Å
Ge ×4; neighbours 5 O at 1.74–1.90 Å
O ×8; neighbours 1 Ge at 1.83 Å, 1 Cr at 1.98 Å, 2 Y at 2.35–2.49 Å
O ×4; neighbours 1 Ge at 1.74 Å, 2 Cr at 1.95 Å
O ×4; neighbours 2 Cr at 1.95 Å, 2 Y at 2.28–2.36 Å
O ×4; neighbours 2 Ge at 1.90 Å, 2 Y at 2.43 Å
Volume 87.0 Å³ per formula unit, formation energy -2175 kJ/mol

### NaCeSe2O10
Space group P-1 (No. 2), 56 atoms in the conventional cell
Cell: a = 6.824 Å, b = 10.319 Å, c = 12.161 Å, α = 108.02 °, β = 90.01 °, γ = 90.02 °
Na ×2; neighbours 6 O at 2.32–2.68 Å
Na ×2; neighbours 6 O at 2.32–2.71 Å
Ce ×2; neighbours 8 O at 2.36–2.83 Å
Ce ×2; neighbours 8 O at 2.36–2.83 Å
Se ×2; neighbours 4 O at 1.60–1.65 Å
Se ×2; neighbours 4 O at 1.60–1.65 Å
Se ×2; neighbours 4 O at 1.62–1.65 Å
Se ×2; neighbours 4 O at 1.63–1.65 Å
O ×2; neighbours 1 Se at 1.60 Å, 1 Na at 2.37 Å
O ×2; neighbours 1 Se at 1.60 Å, 1 Na at 2.37 Å
O ×2; neighbours 1 Se at 1.64 Å, 1 Ce at 2.38 Å, 1 Na at 2.68 Å
O ×2; neighbours 1 Se at 1.64 Å, 1 Ce at 2.38 Å, 1 Na at 2.71 Å
O ×2; neighbours 1 Se at 1.64 Å, 1 Na at 2.62 Å, 1 Ce at 2.62 Å
O ×2; neighbours 1 Se at 1.64 Å, 1 Na at 2.62 Å, 1 Ce at 2.62 Å
O ×2; neighbours 1 O at 1.20 Å
O ×2; neighbours 1 O at 1.21 Å
O ×2; neighbours 1 Se at 1.63 Å, 1 Ce at 2.52 Å, 1 Na at 2.52 Å
O ×2; neighbours 1 Se at 1.63 Å, 1 Ce at 2.52 Å, 1 Na at 2.52 Å
O ×2; neighbours 1 Se at 1.62 Å, 1 Ce at 2.41 Å
O ×2; neighbours 1 Se at 1.63 Å, 1 Ce at 2.41 Å
O ×2; neighbours 1 Se at 1.65 Å, 1 Na at 2.32 Å, 1 Ce at 2.60 Å
O ×2; neighbours 1 Se at 1.65 Å, 1 Na at 2.32 Å, 1 Ce at 2.60 Å
O ×2; neighbours 1 Se at 1.64 Å, 1 Ce at 2.36 Å
O ×2; neighbours 1 Se at 1.64 Å, 1 Ce at 2.36 Å
O ×2; neighbours 1 O at 1.21 Å, 1 Ce at 2.83 Å
O ×2; neighbours 1 O at 1.20 Å, 1 Ce at 2.83 Å
O ×2; neighbours 1 Se at 1.65 Å, 1 Ce at 2.40 Å, 1 Na at 2.50 Å
O ×2; neighbours 1 Se at 1.65 Å, 1 Ce at 2.40 Å, 1 Na at 2.52 Å
Volume 203.6 Å³ per formula unit, formation energy -1993 kJ/mol

### H2NIO2
Space group P1 (No. 1), 24 atoms in the conventional cell
Cell: a = 7.261 Å, b = 7.420 Å, c = 8.320 Å, α = 89.10 °, β = 67.68 °, γ = 84.58 °
H ×1; neighbours 1 N at 1.02 Å
H ×1; neighbours 1 N at 1.02 Å
H ×1; neighbours 1 N at 1.02 Å
H ×1; neighbours 1 N at 1.01 Å
H ×1; neighbours 1 N at 1.03 Å
H ×1; neighbours 1 N at 1.01 Å
H ×1; neighbours 1 N at 1.04 Å
H ×1; neighbours 1 N at 1.02 Å
I ×1; neighbours 2 O at 2.21–2.23 Å
I ×1; neighbours 2 O at 2.22 Å
I ×1; neighbours 2 O at 2.08–2.39 Å
I ×1; neighbours 1 N at 1.98 Å, 2 O at 2.05–2.33 Å
N ×1; neighbours 2 H at 1.01 Å, 1 N at 1.44 Å
N ×1; neighbours 2 H at 1.01 Å, 1 N at 1.44 Å
N ×1; neighbours 2 H at 1.02–1.04 Å, 1 I at 1.98 Å
N ×1; neighbours 2 H at 1.02 Å
O ×1; neighbours 1 O at 1.32 Å, 1 I at 2.23 Å
O ×1; neighbours 1 O at 1.32 Å, 1 I at 2.22 Å
O ×1; neighbours 1 O at 1.30 Å, 1 I at 2.39 Å
O ×1; neighbours 1 O at 1.32 Å, 1 I at 2.21 Å
O ×1; neighbours 1 O at 1.30 Å, 1 I at 2.33 Å
O ×1; neighbours 1 O at 1.32 Å, 1 I at 2.22 Å
O ×1; neighbours 1 O at 1.45 Å, 1 I at 2.08 Å
O ×1; neighbours 1 O at 1.45 Å, 1 I at 2.05 Å
Volume 103.2 Å³ per formula unit, formation energy 129 kJ/mol